Crystal structure (computed, from a machine-learned potential, ±5 kJ/mol per atom)

Ca2Al2FeHBSi4O16
Space group P-1 (No. 2), 54 atoms in the conventional cell
Cell: a = 7.113 Å, b = 8.933 Å, c = 9.171 Å, α = 88.24 °, β = 77.40 °, γ = 81.80 °
Ca ×2 at 0.8163 0.0832 0.9008; neighbours 8 O at 2.24–3.05 Å
Ca ×2 at 0.2525 0.3953 0.6517; neighbours 7 O at 2.32–2.84 Å
Al ×2 at 0.3519 0.5785 0.9356; neighbours 6 O at 1.86–1.93 Å
Al ×2 at 0.0531 0.7463 0.8008; neighbours 6 O at 1.85–1.97 Å
Fe ×2 at 0.2324 0.1124 0.4089; neighbours 5 O at 1.99–2.37 Å
Si ×2 at 0.3584 0.2304 0.9807; neighbours 4 O at 1.60–1.64 Å
Si ×2 at 0.2186 0.4769 0.2747; neighbours 4 O at 1.59–1.65 Å
Si ×2 at 0.7911 0.2339 0.5500; neighbours 4 O at 1.58–1.65 Å
Si ×2 at 0.6971 0.9886 0.2570; neighbours 4 O at 1.60–1.65 Å
B ×2 at 0.5378 0.2876 0.3662; neighbours 4 O at 1.43–1.52 Å
H ×2 at 0.9919 0.6226 0.0427; neighbours 1 O at 0.97 Å
O ×2 at 0.8749 0.0661 0.1559; neighbours 1 Si at 1.62 Å, 1 Al at 1.90 Å, 2 Ca at 2.36–2.46 Å
O ×2 at 0.3245 0.6458 0.7457; neighbours 1 B at 1.43 Å, 2 Al at 1.87–1.97 Å, 1 Ca at 2.58 Å
O ×2 at 0.2048 0.1770 0.1246; neighbours 1 Si at 1.63 Å, 1 Al at 1.85 Å, 1 Ca at 2.37 Å
O ×2 at 0.2782 0.3847 0.9003; neighbours 1 Si at 1.63 Å, 1 Al at 1.93 Å, 1 Ca at 2.32 Å
O ×2 at 0.5633 0.2446 0.0199; neighbours 1 Si at 1.60 Å, 1 Al at 1.86 Å, 1 Ca at 2.24 Å
O ×2 at 0.3992 0.0871 0.8644; neighbours 2 Si at 1.64 Å, 2 Ca at 2.88–3.05 Å
O ×2 at 0.2336 0.1392 0.6323; neighbours 1 Si at 1.60 Å, 1 Fe at 2.07 Å, 1 Ca at 2.33 Å
O ×2 at 0.0965 0.6785 0.9954; neighbours 1 H at 0.97 Å, 2 Al at 1.88–1.94 Å, 1 Ca at 2.56 Å
O ×2 at 0.0520 0.8111 0.6036; neighbours 1 Si at 1.62 Å, 1 Al at 1.88 Å, 1 Fe at 2.07 Å
O ×2 at 0.2303 0.9042 0.3378; neighbours 1 Si at 1.58 Å, 1 Fe at 1.99 Å, 1 Ca at 2.28 Å
O ×2 at 0.4177 0.6877 0.4868; neighbours 1 B at 1.48 Å, 1 Si at 1.65 Å, 1 Ca at 2.43 Å
O ×2 at 0.1321 0.6305 0.3726; neighbours 2 Si at 1.63 Å, 1 Ca at 2.84 Å
O ×2 at 0.4671 0.8760 0.6559; neighbours 1 B at 1.49 Å, 1 Si at 1.65 Å, 1 Fe at 2.11 Å
O ×2 at 0.0216 0.4347 0.2418; neighbours 1 Si at 1.59 Å, 1 Al at 1.85 Å, 1 Ca at 2.34 Å
O ×2 at 0.3272 0.3572 0.3812; neighbours 1 B at 1.52 Å, 1 Si at 1.65 Å, 1 Fe at 2.37 Å, 1 Ca at 2.45 Å
O ×2 at 0.3807 0.5049 0.1276; neighbours 1 Si at 1.61 Å, 2 Al at 1.90 Å
Volume 281.4 Å³ per formula unit, formation energy -8011 kJ/mol